## Relaxed crystal structures (calculated, ±0.05 eV/atom)

LiMn4P3O12
Space group Cc (No. 9), 80 atoms in the conventional cell
Cell: a = 11.800 Å, b = 13.014 Å, c = 6.550 Å, β = 117.17 °
Li ×4 at 0.4709 0.4791 0.7742; neighbours 4 O at 2.01–2.24 Å
Mn ×4 at 0.7073 0.6511 0.1099; neighbours 6 O at 2.10–2.40 Å
Mn ×4 at 0.0058 0.7283 0.7602; neighbours 6 O at 2.14–2.31 Å
Mn ×4 at 0.9786 0.5072 0.5458; neighbours 6 O at 2.14–2.49 Å
Mn ×4 at 0.2884 0.3460 0.8757; neighbours 6 O at 2.05–2.36 Å
P ×4 at 0.2786 0.3909 0.3753; neighbours 4 O at 1.52–1.56 Å
P ×4 at 0.0008 0.6931 0.2484; neighbours 4 O at 1.51–1.56 Å
P ×4 at 0.7239 0.3914 0.1153; neighbours 4 O at 1.52–1.58 Å
O ×4 at 0.3480 0.4948 0.4020; neighbours 1 P at 1.55 Å, 2 Li at 2.01–2.20 Å, 1 Mn at 2.17 Å
O ×4 at 0.2895 0.3233 0.1966; neighbours 1 P at 1.52 Å, 2 Mn at 2.12–2.40 Å
O ×4 at 0.1636 0.1678 0.3871; neighbours 1 P at 1.54 Å, 2 Mn at 2.11–2.14 Å
O ×4 at 0.1355 0.4058 0.3123; neighbours 1 P at 1.56 Å, 2 Mn at 2.19–2.24 Å
O ×4 at 0.0984 0.6181 0.2332; neighbours 1 P at 1.55 Å, 2 Mn at 2.05–2.14 Å
O ×4 at 0.6519 0.5067 0.5761; neighbours 1 P at 1.53 Å, 1 Mn at 2.14 Å, 1 Li at 2.16 Å
O ×4 at 0.7156 0.6743 0.7995; neighbours 1 P at 1.52 Å, 2 Mn at 2.10–2.36 Å
O ×4 at 0.8506 0.8403 0.6157; neighbours 1 P at 1.55 Å, 2 Mn at 2.14–2.19 Å, 1 Li at 2.24 Å
O ×4 at 0.8701 0.5900 0.6896; neighbours 1 P at 1.58 Å, 3 Mn at 2.19–2.44 Å
O ×4 at 0.9025 0.3866 0.7519; neighbours 1 P at 1.56 Å, 3 Mn at 2.11–2.49 Å
O ×4 at 0.0439 0.2438 0.9655; neighbours 1 P at 1.51 Å, 2 Mn at 2.10–2.20 Å
O ×4 at 0.9560 0.2404 0.5346; neighbours 1 P at 1.52 Å, 2 Mn at 2.09–2.17 Å
Volume 223.7 Å³ per formula unit, formation energy -2.497 eV/atom

Cs2CuCl4
Space group Pnma (No. 62), 28 atoms in the conventional cell
Cell: a = 9.652 Å, b = 7.503 Å, c = 12.177 Å
Cs ×4 at 0.1330 0.7500 0.1031; neighbours 11 Cl at 3.52–3.99 Å
Cs ×4 at 0.0080 0.7500 0.6716; neighbours 9 Cl at 3.41–3.80 Å
Cu ×4 at 0.7312 0.7500 0.0824; neighbours 4 Cl at 2.22–2.26 Å
Cl ×8 at 0.2933 0.0172 0.3565; neighbours 1 Cu at 2.22 Å, 5 Cs at 3.41–3.99 Å
Cl ×4 at 0.3479 0.7500 0.5773; neighbours 1 Cu at 2.25 Å, 5 Cs at 3.43–3.77 Å
Cl ×4 at 0.4974 0.2500 0.8778; neighbours 1 Cu at 2.26 Å, 5 Cs at 3.57–3.80 Å
Volume 220.4 Å³ per formula unit, formation energy -1.685 eV/atom

MgU2Si2O18
Space group P1 (No. 1), 23 atoms in the conventional cell
Cell: a = 6.864 Å, b = 7.008 Å, c = 8.034 Å, α = 115.85 °, β = 91.23 °, γ = 90.12 °
Mg ×1 at 0.6327 0.9165 0.9430; neighbours 4 O at 1.88–2.21 Å
U ×1 at 0.8560 0.7315 0.5018; neighbours 7 O at 1.78–2.48 Å
U ×1 at 0.1226 0.2404 0.5177; neighbours 7 O at 1.77–2.49 Å
Si ×1 at 0.6805 0.1893 0.4136; neighbours 4 O at 1.58–1.65 Å
Si ×1 at 0.3116 0.7702 0.5707; neighbours 4 O at 1.61–1.63 Å
O ×1 at 0.8668 0.6003 0.2569; neighbours 1 U at 1.78 Å
O ×1 at 0.1354 0.3470 0.7628; neighbours 1 U at 1.78 Å
O ×1 at 0.8394 0.8655 0.7566; neighbours 1 U at 1.85 Å, 1 Mg at 2.00 Å
O ×1 at 0.1109 0.1309 0.2725; neighbours 1 U at 1.77 Å
O ×1 at 0.4575 0.2248 0.4938; neighbours 1 Si at 1.65 Å, 1 U at 2.31 Å
O ×1 at 0.5224 0.7151 0.4745; neighbours 1 Si at 1.62 Å, 1 U at 2.29 Å
O ×1 at 0.6287 0.0891 0.1991; neighbours 1 Si at 1.58 Å, 1 Mg at 1.88 Å
O ×1 at 0.4224 0.8940 0.7711; neighbours 1 Si at 1.63 Å, 1 Mg at 1.93 Å
O ×1 at 0.8096 0.0475 0.4879; neighbours 1 Si at 1.62 Å, 2 U at 2.29–2.49 Å
O ×1 at 0.8074 0.4080 0.5022; neighbours 1 Si at 1.62 Å, 2 U at 2.29–2.49 Å
O ×1 at 0.1654 0.9115 0.5131; neighbours 1 Si at 1.61 Å, 2 U at 2.31–2.45 Å
O ×1 at 0.1668 0.5789 0.5464; neighbours 1 Si at 1.61 Å, 2 U at 2.30–2.48 Å
O ×1 at 0.3021 0.7469 0.0081; neighbours 1 O at 1.27 Å
O ×1 at 0.3074 0.5338 0.1372; neighbours 1 O at 1.26 Å
O ×1 at 0.7379 0.3069 0.9161; neighbours 1 O at 1.25 Å
O ×1 at 0.7523 0.6187 0.9307; neighbours 1 O at 1.28 Å, 1 Mg at 2.21 Å
O ×1 at 0.6467 0.4615 0.9186; neighbours 2 O at 1.25–1.28 Å
O ×1 at 0.2176 0.6717 0.1056; neighbours 2 O at 1.26 Å
Volume 347.7 Å³ per formula unit, formation energy -1.923 eV/atom

CaPtP
Space group P-6m2 (No. 187), 3 atoms in the conventional cell
Cell: a = 4.031 Å, c = 4.189 Å
Ca ×1 at 0.6667 0.3333 0.5000; neighbours 6 P at 3.13 Å, 6 Pt at 3.13 Å, 8 Ca at 4.03–4.19 Å
P ×1 at 0.3333 0.6667 0.0000; neighbours 3 Pt at 2.33 Å, 6 Ca at 3.13 Å
Pt ×1 at 0.0000 0.0000 0.0000; neighbours 3 P at 2.33 Å, 6 Ca at 3.13 Å
Volume 58.9 Å³ per formula unit, formation energy -1.083 eV/atom

EuPdIn
Space group Pnma (No. 62), 12 atoms in the conventional cell
Cell: a = 7.403 Å, b = 4.478 Å, c = 8.417 Å
Eu ×4 at 0.0339 0.7500 0.6773; neighbours 5 Pd at 3.09–3.22 Å, 6 In at 3.35–3.53 Å, 6 Eu at 3.77–4.48 Å
In ×4 at 0.6436 0.7500 0.4368; neighbours 4 Pd at 2.80 Å, 2 In at 3.27 Å, 6 Eu at 3.35–3.53 Å
Pd ×4 at 0.7275 0.2500 0.6246; neighbours 4 In at 2.80 Å, 5 Eu at 3.09–3.22 Å
Volume 69.8 Å³ per formula unit, formation energy -0.780 eV/atom

Tl7Bi3I16
Space group Cmcm (No. 63), 312 atoms in the conventional cell
Cell: a = 24.444 Å, b = 14.301 Å, c = 35.507 Å
Tl ×8 at 0.5000 0.6236 0.0446; neighbours 9 I at 3.58–3.71 Å
Tl ×16 at 0.3521 0.5264 0.6210; neighbours 8 I at 3.39–3.85 Å
Tl ×8 at 0.3591 0.5289 0.7500; neighbours 7 I at 3.39–3.57 Å
Tl ×16 at 0.8327 0.3386 0.1206; neighbours 7 I at 3.41–3.84 Å
Tl ×8 at 0.3383 0.8379 0.2500; neighbours 8 I at 3.50–3.97 Å
Tl ×16 at 0.3523 0.1882 0.4738; neighbours 8 I at 3.55–4.05 Å
Tl ×8 at 0.5000 0.9467 0.6151; neighbours 8 I at 3.47–3.73 Å
Tl ×4 at 0.5000 0.9455 0.7500; neighbours 7 I at 3.45–3.47 Å
Bi ×16 at 0.1619 0.6614 0.3174; neighbours 6 I at 2.94–3.24 Å
Bi ×8 at 0.3339 0.5000 0.5000; neighbours 6 I at 2.96–3.13 Å
Bi ×8 at 0.5000 0.3396 0.8165; neighbours 6 I at 2.94–3.23 Å
Bi ×4 at 0.5000 0.0000 0.0000; neighbours 6 I at 2.98–3.08 Å
I ×16 at 0.0949 0.4788 0.3161; neighbours 1 Bi at 3.08 Å, 4 Tl at 3.47–3.53 Å
I ×16 at 0.9046 0.5422 0.9461; neighbours 1 Bi at 3.08 Å, 4 Tl at 3.41–3.75 Å
I ×16 at 0.5772 0.4089 0.0431; neighbours 1 Bi at 2.96 Å, 4 Tl at 3.39–3.67 Å
I ×8 at 0.2347 0.5757 0.2500; neighbours 2 Bi at 3.22 Å, 2 Tl at 3.39–3.84 Å
I ×16 at 0.7276 0.6536 0.8136; neighbours 1 Bi at 3.10 Å, 4 Tl at 3.47–3.57 Å
I ×16 at 0.6439 0.6624 0.0559; neighbours 1 Bi at 3.10 Å, 4 Tl at 3.46–3.62 Å
I ×8 at 0.5000 0.1944 0.0300; neighbours 1 Bi at 2.98 Å, 4 Tl at 3.61–3.71 Å
I ×16 at 0.5852 0.2471 0.3708; neighbours 1 Bi at 2.94 Å, 2 Tl at 3.50–3.59 Å
I ×8 at 0.5000 0.2074 0.6194; neighbours 1 Bi at 2.96 Å, 2 Tl at 3.59–3.73 Å
I ×8 at 0.5000 0.5020 0.8673; neighbours 1 Bi at 2.94 Å, 3 Tl at 3.61–3.66 Å
I ×8 at 0.4131 0.2442 0.2500; neighbours 2 Bi at 3.24 Å, 2 Tl at 3.45–3.50 Å
I ×16 at 0.6269 0.3414 0.6855; neighbours 1 Bi at 3.10 Å, 4 Tl at 3.54–3.59 Å
I ×4 at 0.5000 0.5066 0.2500; neighbours 2 Bi at 3.23 Å, 2 Tl at 3.48 Å
I ×16 at 0.7745 0.4123 0.8817; neighbours 1 Bi at 2.96 Å, 3 Tl at 3.50–4.05 Å
I ×16 at 0.2566 0.6318 0.5459; neighbours 1 Bi at 3.13 Å, 4 Tl at 3.46–3.85 Å
I ×4 at 0.5000 0.1878 0.7500; neighbours 2 Bi at 3.21 Å, 3 Tl at 3.46–3.97 Å
Volume 1034.4 Å³ per formula unit, formation energy -0.537 eV/atom